Crystal structures (computed, ±0.7 kcal/mol per atom)

### Li2Mn4O5F3
Space group Cm (No. 8), 28 atoms in the conventional cell
Cell: a = 10.476 Å, b = 5.891 Å, c = 5.724 Å, β = 122.88 °
Li ×4 at 0.1253 0.7450 0.6203
Mn ×2 at 0.3899 0.0000 0.1385
Mn ×2 at 0.4883 0.5000 0.9895
Mn ×2 at 0.2546 0.5000 0.2663
Mn ×2 at 0.3747 0.0000 0.6231
O ×4 at 0.3820 0.2158 0.3815
O ×2 at 0.0923 0.5000 0.3445
O ×4 at 0.3670 0.2142 0.8676
F ×2 at 0.1270 0.0000 0.4043
F ×2 at 0.1508 0.0000 0.8965
F ×2 at 0.1236 0.5000 0.8484
Volume 148.3 Å³ per formula unit, formation energy -771 kcal/mol

### LiMn2O2F3
Space group Cm (No. 8), 32 atoms in the conventional cell
Cell: a = 9.868 Å, b = 3.764 Å, c = 9.846 Å, β = 94.51 °
Li ×2 at 0.3048 0.0000 0.2292
Li ×2 at 0.1235 0.5000 0.0710
Mn ×2 at 0.3692 0.0000 0.5831
Mn ×2 at 0.3437 0.0000 0.9339
Mn ×2 at 0.1952 0.5000 0.7577
Mn ×2 at 0.1358 0.5000 0.4410
O ×2 at 0.2520 0.0000 0.7506
O ×2 at 0.0645 0.5000 0.6059
O ×2 at 0.3164 0.5000 0.9140
O ×2 at 0.3300 0.5000 0.5744
F ×2 at 0.4403 0.0000 0.1059
F ×2 at 0.1898 0.0000 0.4507
F ×2 at 0.4448 0.0000 0.3770
F ×2 at 0.1823 0.0000 0.0652
F ×2 at 0.2132 0.5000 0.2721
F ×2 at 0.0383 0.5000 0.8718
Volume 91.1 Å³ per formula unit, formation energy -464 kcal/mol

### Li7MnO3F3
Space group P1 (No. 1), 28 atoms in the conventional cell
Cell: a = 5.383 Å, b = 5.920 Å, c = 9.768 Å, α = 104.74 °, β = 90.36 °, γ = 112.09 °
Li ×1 at 0.9925 0.6697 0.7681
Li ×1 at 0.4914 0.6397 0.2532
Li ×1 at 0.4976 0.6333 0.6030
Li ×1 at 0.0015 0.3532 0.8791
Li ×1 at 0.0359 0.3202 0.5546
Li ×1 at 0.5353 0.3853 0.0482
Li ×1 at 0.9224 0.9579 0.3342
Li ×1 at 0.4854 0.7170 0.9467
Li ×1 at 0.9430 0.6389 0.4576
Li ×1 at 0.9923 0.6297 0.1111
Li ×1 at 0.4993 0.3645 0.3830
Li ×1 at 0.4750 0.3225 0.7304
Li ×1 at 0.0560 0.3642 0.2628
Li ×1 at 0.5863 0.0773 0.1863
Mn ×1 at 0.0494 0.0007 0.0352
Mn ×1 at 0.5256 0.0216 0.4889
O ×1 at 0.3332 0.2676 0.1920
O ×1 at 0.1458 0.7093 0.9496
O ×1 at 0.6589 0.7412 0.4418
O ×1 at 0.7142 0.7780 0.1217
O ×1 at 0.3363 0.2516 0.5398
O ×1 at 0.8016 0.2466 0.3767
F ×1 at 0.1715 0.6839 0.6102
F ×1 at 0.8099 0.2810 0.7066
F ×1 at 0.2954 0.2682 0.8885
F ×1 at 0.8278 0.2723 0.0527
F ×1 at 0.1592 0.7133 0.2935
F ×1 at 0.6573 0.6913 0.7844
Volume 138.6 Å³ per formula unit, formation energy -785 kcal/mol

### Li4Mn3OF8
Space group Pmn2_1 (No. 31), 64 atoms in the conventional cell
Cell: a = 23.946 Å, b = 5.572 Å, c = 5.116 Å
Li ×4 at 0.4306 0.4062 0.9851
Li ×4 at 0.2208 0.5001 0.5542
Li ×4 at 0.4361 0.8798 0.5276
Li ×4 at 0.7809 0.9892 0.9301
Mn ×2 at 0.5000 0.3540 0.4506
Mn ×4 at 0.8648 0.5083 0.9865
Mn ×2 at 0.5000 0.7882 0.0845
Mn ×4 at 0.8593 0.0186 0.4930
O ×4 at 0.5603 0.5822 0.3068
F ×4 at 0.8983 0.2924 0.2970
F ×4 at 0.8197 0.2465 0.7585
F ×2 at 0.0000 0.5320 0.3417
F ×4 at 0.7899 0.5267 0.2012
F ×4 at 0.1028 0.7916 0.2205
F ×4 at 0.8237 0.7485 0.7266
F ×2 at 0.0000 0.0221 0.1859
F ×4 at 0.7869 0.0299 0.2786
F ×4 at 0.4406 0.0745 0.2030
Volume 170.6 Å³ per formula unit, formation energy -1063 kcal/mol

### Li3MnOF3
Space group C2/m (No. 12), 32 atoms in the conventional cell
Cell: a = 9.708 Å, b = 2.991 Å, c = 10.190 Å, β = 101.18 °
Li ×4 at 0.2508 0.5000 0.3877
Li ×2 at 0.0000 0.5000 0.5000
Li ×2 at 0.0000 0.5000 0.0000
Li ×4 at 0.4962 0.5000 0.7471
Mn ×4 at 0.2425 0.5000 0.8803
O ×4 at 0.3817 0.5000 0.0683
F ×4 at 0.3737 0.5000 0.5603
F ×4 at 0.1231 0.5000 0.6730
F ×4 at 0.1302 0.5000 0.2105
Volume 72.6 Å³ per formula unit, formation energy -518 kcal/mol

### Li4Mn3OF8
Space group P1 (No. 1), 48 atoms in the conventional cell
Cell: a = 5.063 Å, b = 10.270 Å, c = 10.312 Å, α = 97.30 °, β = 90.18 °, γ = 91.47 °
Li ×1 at 0.5095 0.7880 0.0090
Li ×1 at 0.4996 0.9914 0.8063
Li ×1 at 0.5581 0.8762 0.5373
Li ×1 at 0.6012 0.5455 0.8703
Li ×1 at 0.6199 0.6054 0.6068
Li ×1 at 0.5055 0.7334 0.2793
Li ×1 at 0.5483 0.2693 0.7339
Li ×1 at 0.6045 0.3867 0.3651
Li ×1 at 0.5456 0.4918 0.1222
Li ×1 at 0.5636 0.1372 0.4559
Li ×1 at 0.5032 0.2088 0.0155
Li ×1 at 0.4856 0.0118 0.2098
Mn ×1 at 0.0066 0.8024 0.7499
Mn ×1 at 0.0202 0.9068 0.3343
Mn ×1 at 0.0680 0.3392 0.8959
Mn ×1 at 0.0401 0.6214 0.4073
Mn ×1 at 0.0007 0.9941 0.9937
Mn ×1 at 0.1130 0.3827 0.5912
Mn ×1 at 0.0428 0.6582 0.1093
Mn ×1 at 0.0322 0.0929 0.6769
Mn ×1 at 0.0465 0.2693 0.2183
O ×1 at 0.8604 0.9816 0.8080
O ×1 at 0.9061 0.2813 0.7183
O ×1 at 0.8625 0.7268 0.2767
F ×1 at 0.3210 0.8741 0.8983
F ×1 at 0.8678 0.7898 0.9925
F ×1 at 0.3067 0.9318 0.6577
F ×1 at 0.3899 0.6179 0.0025
F ×1 at 0.8069 0.0091 0.5012
F ×1 at 0.8146 0.7541 0.5627
F ×1 at 0.7923 0.6324 0.7630
F ×1 at 0.2664 0.5764 0.5757
F ×1 at 0.3735 0.4229 0.7835
F ×1 at 0.3187 0.7911 0.4245
F ×1 at 0.7960 0.4805 0.4998
F ×1 at 0.3403 0.8401 0.1660
F ×1 at 0.3669 0.1646 0.8494
F ×1 at 0.3570 0.2079 0.5895
F ×1 at 0.3188 0.5762 0.2493
F ×1 at 0.2492 0.3543 0.3868
F ×1 at 0.8071 0.4359 0.2300
F ×1 at 0.7530 0.2239 0.3451
F ×1 at 0.8496 0.4959 0.9876
F ×1 at 0.3110 0.0462 0.3598
F ×1 at 0.3105 0.3542 0.0682
F ×1 at 0.8601 0.2103 0.0254
F ×1 at 0.8367 0.9994 0.1809
F ×1 at 0.2971 0.1089 0.1094
Volume 177.2 Å³ per formula unit, formation energy -1063 kcal/mol

### LiMn2OF5
Space group Pc (No. 7), 36 atoms in the conventional cell
Cell: a = 4.873 Å, b = 4.557 Å, c = 17.153 Å, β = 91.95 °
Li ×2 at 0.7560 0.7750 0.6131
Li ×2 at 0.2571 0.7598 0.3842
Mn ×2 at 0.2445 0.7733 0.7209
Mn ×2 at 0.7430 0.7415 0.9395
Mn ×2 at 0.7438 0.7846 0.2792
Mn ×2 at 0.2537 0.7339 0.0522
O ×2 at 0.9211 0.0086 0.7109
O ×2 at 0.4419 0.0006 0.2899
F ×2 at 0.9238 0.9800 0.3624
F ×2 at 0.4174 0.0045 0.6232
F ×2 at 0.4063 0.9796 0.9611
F ×2 at 0.9374 0.9561 0.0425
F ×2 at 0.5668 0.5064 0.2112
F ×2 at 0.0521 0.4807 0.7954
F ×2 at 0.0860 0.4540 0.1347
F ×2 at 0.5824 0.4465 0.8642
F ×2 at 0.5711 0.4827 0.5445
F ×2 at 0.0956 0.4974 0.4709
Volume 95.2 Å³ per formula unit, formation energy -554 kcal/mol

### Li2MnOF3
Space group P4_1 (No. 76), 28 atoms in the conventional cell
Cell: a = 5.918 Å, c = 8.062 Å
Li ×4 at 0.2377 0.2582 0.3698
Li ×4 at 0.2712 0.5165 0.7550
Mn ×4 at 0.0028 0.2550 0.0062
O ×4 at 0.0319 0.7794 0.7323
F ×4 at 0.0012 0.2775 0.7633
F ×4 at 0.2552 0.5023 0.9926
F ×4 at 0.2403 0.5257 0.5058
Volume 70.6 Å³ per formula unit, formation energy -452 kcal/mol
Same arrangement of atoms: Li2FeOF3, Li2CoOF3, Li2VOF3

* * *

Polymorphs of LiMn5O3F5 (±7 meV/atom)

A) R3m, 176.3 Å³ per formula unit, relative energy 0 meV/atom
   Li: 4 F at 1.99–2.08 Å
   Mn: 2 to 3 O at 2.01–2.11 Å, 1 to 4 F at 2.16–2.25 Å
   O: 4 Mn at 2.01–2.11 Å
   F: 0 to 1 Li at 1.99–2.08 Å, 3 to 4 Mn at 2.16–2.25 Å

B) Cm, 174.2 Å³ per formula unit, relative energy 7 meV/atom
   Li: 1 O at 1.94 Å, 5 F at 2.08–2.34 Å
   Mn: 1 to 3 O at 1.95–2.10 Å, 2 to 4 F at 2.05–2.30 Å
   O: 3 to 4 Mn at 1.95–2.10 Å, 0 to 1 Li at 1.94 Å
   F: 3 Mn at 2.05–2.30 Å, 1 Li at 2.08–2.34 Å

* * *

Polymorphs of Li2MnF6 (±1.4 kcal/mol)

1) P-3m1, 136.3 Å³ per formula unit, energy above the lowest 24.1 kcal/mol
   Li: 3 F at 1.78 Å
   Mn: 6 F at 1.80 Å
   F: 1 Li at 1.78 Å, 1 Mn at 1.80 Å

2) Pc, 91.7 Å³ per formula unit, energy above the lowest 8.2 kcal/mol
   Li: 6 F at 1.90–2.28 Å
   Mn: 6 F at 1.79–1.82 Å
   F: 1 Mn at 1.79–1.82 Å, 2 Li at 1.90–2.28 Å

3) P1, 96.4 Å³ per formula unit, energy above the lowest 6.3 kcal/mol
   Li: 4 to 6 F at 1.82–2.35 Å
   Mn: 6 F at 1.76–1.85 Å
   F: 1 Mn at 1.76–1.85 Å, 1 to 3 Li at 1.82–2.35 Å

4) P4_2/mnm, 89.5 Å³ per formula unit, energy above the lowest 0.0 kcal/mol
   Li: 6 F at 1.99–2.02 Å
   Mn: 6 F at 1.80 Å
   F: 1 Mn at 1.80 Å, 2 Li at 1.99–2.02 Å

5) I4/mmm, 110.9 Å³ per formula unit, energy above the lowest 15.7 kcal/mol
   Li: 4 F at 1.93 Å
   Mn: 6 F at 1.75–1.82 Å
   F: 1 Mn at 1.75–1.82 Å, 0 to 2 Li at 1.93 Å

6) P-3m1, 89.0 Å³ per formula unit, energy above the lowest 6.8 kcal/mol
   Li: 6 F at 1.95–2.07 Å
   Mn: 6 F at 1.80–1.82 Å
   F: 1 Mn at 1.80–1.82 Å, 2 Li at 1.95–2.07 Å

* * *

Crystal structures (±0.03 eV/atom)

Mn2OF3
Space group P1 (No. 1), 30 atoms in the conventional cell
Cell: a = 4.657 Å, b = 5.488 Å, c = 13.800 Å, α = 80.63 °, β = 89.31 °, γ = 89.60 °
Mn ×1; neighbours 2 O at 1.91 Å, 4 F at 1.98–2.11 Å
Mn ×1; neighbours 2 O at 1.90 Å, 4 F at 2.00–2.10 Å
Mn ×1; neighbours 2 O at 2.02–2.08 Å, 4 F at 2.09–2.23 Å
Mn ×1; neighbours 5 F at 2.06–2.35 Å, 1 O at 2.07 Å
Mn ×1; neighbours 1 O at 2.03 Å, 5 F at 2.05–2.24 Å
Mn ×1; neighbours 5 F at 2.04–2.44 Å, 1 O at 2.06 Å
Mn ×1; neighbours 2 O at 1.90–1.92 Å, 4 F at 2.00–2.10 Å
Mn ×1; neighbours 5 F at 2.03–2.38 Å, 1 O at 2.10 Å
Mn ×1; neighbours 1 O at 1.74 Å, 5 F at 1.94–2.18 Å
Mn ×1; neighbours 2 O at 1.91 Å, 4 F at 1.99–2.07 Å
O ×1; neighbours 3 Mn at 1.91–2.06 Å
O ×1; neighbours 3 Mn at 1.90–2.08 Å
O ×1; neighbours 3 Mn at 1.74–2.03 Å
O ×1; neighbours 3 Mn at 1.90–2.07 Å
O ×1; neighbours 3 Mn at 1.91–2.10 Å
F ×1; neighbours 3 Mn at 1.99–2.14 Å
F ×1; neighbours 3 Mn at 2.06 Å
F ×1; neighbours 3 Mn at 1.94–2.38 Å
F ×1; neighbours 3 Mn at 2.02–2.18 Å
F ×1; neighbours 3 Mn at 1.98–2.35 Å
F ×1; neighbours 3 Mn at 2.04–2.11 Å
F ×1; neighbours 3 Mn at 2.06–2.09 Å
F ×1; neighbours 3 Mn at 2.05–2.11 Å
F ×1; neighbours 3 Mn at 1.99–2.24 Å
F ×1; neighbours 3 Mn at 2.03–2.17 Å
F ×1; neighbours 3 Mn at 1.96–2.23 Å
F ×1; neighbours 3 Mn at 1.98–2.15 Å
F ×1; neighbours 3 Mn at 2.00–2.44 Å
F ×1; neighbours 3 Mn at 1.99–2.14 Å
F ×1; neighbours 3 Mn at 2.05–2.08 Å
Volume 69.6 Å³ per formula unit, formation energy -2.602 eV/atom

Mn6OF11
Space group P1 (No. 1), 36 atoms in the conventional cell
Cell: a = 4.862 Å, b = 5.769 Å, c = 15.866 Å, α = 90.23 °, β = 90.60 °, γ = 90.11 °
Mn ×1; neighbours 6 F at 2.06–2.16 Å
Mn ×1; neighbours 5 F at 2.07–2.19 Å, 1 O at 2.07 Å
Mn ×1; neighbours 1 O at 1.78 Å, 5 F at 1.97–2.09 Å
Mn ×1; neighbours 1 O at 2.03 Å, 5 F at 2.06–2.27 Å
Mn ×1; neighbours 6 F at 2.05–2.18 Å
Mn ×1; neighbours 6 F at 2.07–2.16 Å
Mn ×1; neighbours 6 F at 2.05–2.16 Å
Mn ×1; neighbours 6 F at 2.06–2.18 Å
Mn ×1; neighbours 1 O at 1.76 Å, 5 F at 2.01–2.10 Å
Mn ×1; neighbours 5 F at 2.07–2.18 Å, 1 O at 2.13 Å
Mn ×1; neighbours 1 O at 2.02 Å, 5 F at 2.08–2.46 Å
Mn ×1; neighbours 6 F at 2.06–2.23 Å
O ×1; neighbours 3 Mn at 1.76–2.13 Å
O ×1; neighbours 3 Mn at 1.78–2.07 Å
F ×1; neighbours 3 Mn at 2.05–2.19 Å
F ×1; neighbours 3 Mn at 2.06–2.14 Å
F ×1; neighbours 3 Mn at 2.06–2.13 Å
F ×1; neighbours 3 Mn at 1.97–2.46 Å
F ×1; neighbours 3 Mn at 2.07–2.16 Å
F ×1; neighbours 3 Mn at 2.08–2.10 Å
F ×1; neighbours 3 Mn at 2.06–2.16 Å
F ×1; neighbours 3 Mn at 2.08–2.15 Å
F ×1; neighbours 3 Mn at 2.07–2.14 Å
F ×1; neighbours 3 Mn at 2.03–2.18 Å
F ×1; neighbours 3 Mn at 2.09–2.14 Å
F ×1; neighbours 3 Mn at 2.08–2.16 Å
F ×1; neighbours 3 Mn at 2.04–2.16 Å
F ×1; neighbours 3 Mn at 2.07–2.16 Å
F ×1; neighbours 3 Mn at 2.06–2.13 Å
F ×1; neighbours 3 Mn at 2.01–2.23 Å
F ×1; neighbours 3 Mn at 2.05–2.27 Å
F ×1; neighbours 3 Mn at 2.07–2.17 Å
F ×1; neighbours 3 Mn at 2.06–2.14 Å
F ×1; neighbours 3 Mn at 2.04–2.18 Å
F ×1; neighbours 3 Mn at 2.09–2.18 Å
F ×1; neighbours 3 Mn at 2.04–2.18 Å
Volume 222.5 Å³ per formula unit, formation energy -2.852 eV/atom

Mn4O7F
Space group P1 (No. 1), 24 atoms in the conventional cell
Cell: a = 5.371 Å, b = 6.497 Å, c = 6.515 Å, α = 96.11 °, β = 90.96 °, γ = 90.80 °
Mn ×1; neighbours 5 O at 1.81–1.92 Å, 1 F at 1.97 Å
Mn ×1; neighbours 6 O at 1.84–1.96 Å
Mn ×1; neighbours 5 O at 1.89–1.95 Å, 1 F at 2.07 Å
Mn ×1; neighbours 5 O at 1.81–1.90 Å, 1 F at 1.97 Å, 2 Mn at 2.80 Å
Mn ×1; neighbours 5 O at 1.80–1.96 Å, 1 F at 1.88 Å, 1 Mn at 2.80 Å
Mn ×1; neighbours 6 O at 1.87–1.94 Å, 1 Mn at 2.81 Å
Mn ×1; neighbours 4 O at 1.88–1.91 Å, 2 F at 2.02–2.09 Å
Mn ×1; neighbours 6 O at 1.84–2.01 Å
O ×1; neighbours 3 Mn at 1.89–1.93 Å
O ×1; neighbours 3 Mn at 1.89–1.93 Å
O ×1; neighbours 3 Mn at 1.81–1.93 Å
O ×1; neighbours 3 Mn at 1.89–1.94 Å
O ×1; neighbours 3 Mn at 1.88–1.96 Å
O ×1; neighbours 3 Mn at 1.81–1.96 Å
O ×1; neighbours 3 Mn at 1.87–1.96 Å
O ×1; neighbours 3 Mn at 1.89–1.93 Å
O ×1; neighbours 3 Mn at 1.80–1.91 Å
O ×1; neighbours 3 Mn at 1.89–2.01 Å
O ×1; neighbours 3 Mn at 1.87–1.92 Å
O ×1; neighbours 3 Mn at 1.84–1.95 Å
O ×1; neighbours 3 Mn at 1.86–1.91 Å
O ×1; neighbours 3 Mn at 1.86–1.89 Å
F ×1; neighbours 3 Mn at 1.97–2.09 Å
F ×1; neighbours 3 Mn at 1.88–2.07 Å
Volume 113.0 Å³ per formula unit, formation energy -1.920 eV/atom

* * *

Polymorphs of Li3MnF5 (±7 meV/atom)

A) Pnma, 100.6 Å³ per formula unit, relative energy 10 meV/atom
   Li: 4 to 5 F at 1.83–2.03 Å
   Mn: 6 F at 2.06–2.15 Å
   F: 1 to 3 Li at 1.83–2.03 Å, 1 to 2 Mn at 2.06–2.15 Å
B) P4_1, 88.7 Å³ per formula unit, relative energy 53 meV/atom
   Li: 4 to 5 F at 1.83–2.27 Å
   Mn: 8 F at 2.14–2.44 Å
   F: 2 to 3 Li at 1.83–2.27 Å, 1 to 2 Mn at 2.14–2.44 Å
C) Pmmn, 109.4 Å³ per formula unit, relative energy 55 meV/atom
   Li: 4 F at 1.78–1.98 Å
   Mn: 5 F at 2.00–2.08 Å
   F: 2 to 3 Li at 1.78–1.98 Å, 1 Mn at 2.00–2.08 Å
D) P1, 88.9 Å³ per formula unit, relative energy 0 meV/atom
   Li: 4 to 6 F at 1.81–2.36 Å
   Mn: 6 F at 2.03–2.20 Å
   F: 2 to 4 Li at 1.81–2.36 Å, 1 to 2 Mn at 2.03–2.20 Å
E) P2_12_12_1, 92.9 Å³ per formula unit, relative energy 51 meV/atom
   Li: 4 to 5 F at 1.78–2.12 Å
   Mn: 7 F at 2.07–2.42 Å
   F: 2 to 3 Li at 1.78–2.12 Å, 1 to 2 Mn at 2.07–2.42 Å
F) P-1, 91.1 Å³ per formula unit, relative energy 4 meV/atom
   Li: 4 to 6 F at 1.80–2.32 Å
   Mn: 6 F at 2.04–2.19 Å
   F: 3 to 4 Li at 1.80–2.32 Å, 1 to 2 Mn at 2.04–2.19 Å